## Lowest-energy products of mixtures of solids, 0 K (calculated)

Tb2Te3 + IrTe2: no products of lower energy found
CdO + Ho2O3: no products of lower energy found
2 MnSe + SnSe2 -> Mn2SnSe4   -0.04 ± 0.2 eV
AgI + ErI3: no products of lower energy found
Cr2O3 + Tc2O7: no products of lower energy found
16 EuCl3 + 7 Ti -> 16 EuCl2 + Ti7Cl16   -24.82 ± 0.8 eV

---

## Crystal structure (±3 kJ/mol per atom)

Tb2TeS2
Space group Immm (No. 71), 10 atoms in the conventional cell
Cell: a = 4.188 Å, b = 5.343 Å, c = 13.422 Å
Tb ×4 at 0.5000 0.0000 0.3341; neighbours 4 S at 2.72–2.73 Å, 2 Te at 3.06 Å
Te ×2 at 0.5000 0.5000 0.0000; neighbours 4 Tb at 3.06 Å
S ×4 at 0.0000 0.0000 0.2031; neighbours 4 Tb at 2.72–2.73 Å
Volume 150.2 Å³ per formula unit, formation energy -1015 kJ/mol

---

TbCrTeO6
Space group P-31c (No. 163), 18 atoms in the conventional cell
Cell: a = 5.108 Å, c = 9.759 Å
Tb ×2; neighbours 6 O at 2.31 Å
Cr ×2; neighbours 6 O at 1.98 Å
Te ×2; neighbours 6 O at 1.92 Å
O ×12; neighbours 1 Te at 1.92 Å, 1 Cr at 1.98 Å, 1 Tb at 2.31 Å
Volume 110.3 Å³ per formula unit, formation energy -2063 kJ/mol
Same arrangement of atoms: LiCaGaF6, DyCrTeO6, YCrTeO6, LiCaAlF6

---

## Lowest-energy products of mixtures of solids, 0 K

10 Tb2Te3 + 3 WTe2 -> 3 W + 4 Tb5Te9
Formation energies (eV): Tb2Te3 -8.157; WTe2 -0.467; W 0.000; Tb5Te9 -21.033.
ΔE = 3×(0.000) + 4×(-21.033) − 10×(-8.157) − 3×(-0.467) ≈ -1.16 ± 1.5 eV

Rh2Se3 + NiSe: no products of lower energy found

2 Rh2O3 + 3 Np -> 4 Rh + 3 NpO2
Formation energies (eV): Rh2O3 -4.2849; Np 0.0000; Rh 0.0000; NpO2 -11.0315.
ΔE = 4×(0.0000) + 3×(-11.0315) − 2×(-4.2849) − 3×(0.0000) ≈ -24.52 ± 0.3 eV

NaBr + SbBr3: no products of lower energy found

---

## TbTe3 polymorphs (±0.6 kcal/mol)

1) Cm, 127.9 Å³ per formula unit, energy above the lowest 18.7 kcal/mol
   Tb: 7 Te at 3.05–3.28 Å, 2 Tb at 4.39 Å
   Te: 2 Te at 2.97–3.01 Å, 3 Tb at 3.14–3.28 Å
   Te: 4 Te at 2.97–3.01 Å, 1 Tb at 3.05 Å

2) Cmcm, 116.6 Å³ per formula unit, energy above the lowest 0.0 kcal/mol
   Tb: 9 Te at 3.17–3.28 Å, 4 Tb at 4.30 Å
   Te: 4 Te at 3.04 Å, 2 Tb at 3.28 Å
   Te: 4 Te at 3.04 Å, 2 Tb at 3.27 Å
   Te: 5 Tb at 3.17 Å

---

## Lowest-energy products of mixtures of solids, 0 K

Tb2Te3 + BeTe: no products of lower energy found

3 CdS + 2 Np = 3 Cd + Np2S3
Formation energies (eV): CdS -1.60; Np 0.00; Cd 0.00; Np2S3 -10.24.
ΔE = 3×(0.00) + 1×(-10.24) − 3×(-1.60) − 2×(0.00) = -5.44 ± 0.7 eV

Tm2S3 + US3: no products of lower energy found